# Crystal structures of Hg3C (calculated, ±3 kJ/mol)

a) Cmm2, 84.1 Å³ per formula unit, relative energy 12.3 kJ/mol
   Hg: 1 C at 2.30 Å, 4 Hg at 2.81–3.22 Å
   Hg: 2 C at 2.09 Å, 4 Hg at 3.22 Å
   C: 4 Hg at 2.09–2.30 Å
b) P1, 96.1 Å³ per formula unit, relative energy 0.0 kJ/mol
   Hg: 2 C at 2.14 Å, 6 Hg at 3.03–3.16 Å
   Hg: 2 C at 2.14 Å, 6 Hg at 3.03–3.16 Å
   Hg: 4 Hg at 3.03–3.05 Å
   C: 4 Hg at 2.14 Å

# Crystal structures of Hg3CrF6 (±6 kJ/mol)

A) P1, 180.6 Å³ per formula unit, relative energy 0.0 kJ/mol; a = 5.291 Å, b = 5.711 Å, c = 7.205 Å, α = 80.4 °, β = 69.3 °, γ = 62.5 °
   Cr: 6 F at 1.90–1.91 Å
   Hg: 0 to 6 F at 2.22–2.33 Å, 0 to 2 Hg at 2.72–2.75 Å
   F: 1 Cr at 1.90–1.91 Å, 1 Hg at 2.22–2.33 Å

B) P1, 200.7 Å³ per formula unit, relative energy 16.4 kJ/mol; a = 5.173 Å, b = 5.238 Å, c = 7.990 Å, α = 71.3 °, β = 86.3 °, γ = 78.2 °
   Cr: 6 F at 1.89–1.91 Å
   Hg: 2 to 6 F at 2.17–2.59 Å, 0 to 2 Hg at 2.67 Å
   F: 1 Cr at 1.89–1.91 Å, 1 to 2 Hg at 2.17–2.59 Å

# Crystal structures of Hg3F (±7 meV/atom)

1) Pm-3m, 76.9 Å³ per formula unit, relative energy 96 meV/atom; a = 4.252 Å
   Hg (0.500, 0.000, 0.000): 8 Hg at 3.01 Å
   F (0.500, 0.500, 0.500): no near neighbours

2) P1, 79.8 Å³ per formula unit, relative energy 0 meV/atom; a = 3.905 Å, b = 4.507 Å, c = 5.334 Å, α = 111.7 °, β = 107.7 °, γ = 97.8 °
   Hg (0.871, 0.324, 0.417): 1 F at 2.50 Å
   Hg (0.451, 0.909, 0.583): 1 F at 2.49 Å
   Hg (0.309, 0.437, 0.002): 2 F at 2.63 Å
   F (0.869, 0.830, 0.998): 4 Hg at 2.49–2.63 Å

3) Fm-3m, 76.6 Å³ per formula unit, relative energy 85 meV/atom; a = 6.743 Å
   Hg (0.250, 0.750, 0.750): 4 Hg at 2.92 Å
   Hg (0.500, 0.000, 0.000): 8 Hg at 2.92 Å
   F (0.500, 0.000, 0.500): no near neighbours

# Crystal structures of Hg3P (±0.6 kcal/mol)

1) Fm-3m, 83.7 Å³ per formula unit, energy above the lowest 17.6 kcal/mol
   Hg: 4 Hg at 3.01 Å
   Hg: 8 Hg at 3.01 Å

2) C2/c, 89.8 Å³ per formula unit, energy above the lowest 0.0 kcal/mol
   Hg: 3 P at 2.66–2.83 Å, 2 Hg at 2.85 Å
   Hg: 1 P at 2.54 Å, 5 Hg at 2.85–3.08 Å
   Hg: 2 P at 2.79 Å, 5 Hg at 2.98–3.18 Å
   P: 6 Hg at 2.54–2.83 Å

# Crystal structures of Hg3PO4 (±7 meV/atom)

1) P2_1/c, 137.3 Å³ per formula unit, energy above the lowest 3 meV/atom; a = 7.849 Å, b = 8.086 Å, c = 9.902 Å, β = 119.1 °
   Hg (0.941, 0.223, 0.932): 3 O at 2.31–2.39 Å, 1 Hg at 2.51 Å
   Hg (0.369, 0.393, 0.968): 3 O at 2.16–2.69 Å, 1 Hg at 2.53 Å
   Hg (0.350, 0.948, 0.114): 2 O at 2.11–2.68 Å, 1 Hg at 2.51 Å
   P (0.203, 0.065, 0.747): 4 O at 1.52–1.56 Å
   O (0.765, 0.814, 0.359): 1 P at 1.54 Å, 2 Hg at 2.34–2.48 Å
   O (0.987, 0.031, 0.335): 1 P at 1.52 Å, 2 Hg at 2.31–2.69 Å
   O (0.796, 0.833, 0.119): 1 P at 1.56 Å, 3 Hg at 2.16–2.68 Å
   O (0.377, 0.558, 0.321): 1 P at 1.55 Å, 1 Hg at 2.11 Å
2) P2_1/c, 126.8 Å³ per formula unit, energy above the lowest 0 meV/atom; a = 8.551 Å, b = 4.934 Å, c = 14.172 Å, β = 121.9 °
   Hg (0.060, 0.157, 0.876): 3 O at 2.17–2.58 Å, 1 Hg at 2.54 Å
   Hg (0.768, 0.351, 0.456): 3 O at 2.16–2.71 Å, 1 Hg at 2.54 Å
   Hg (0.547, 0.364, 0.087): 3 O at 2.17–2.69 Å, 1 Hg at 2.54 Å
   P (0.266, 0.127, 0.726): 4 O at 1.54–1.56 Å
   O (0.088, 0.484, 0.218): 1 P at 1.56 Å, 2 Hg at 2.17–2.48 Å
   O (0.263, 0.062, 0.230): 1 P at 1.54 Å, 3 Hg at 2.42–2.71 Å
   O (0.435, 0.476, 0.336): 1 P at 1.54 Å, 2 Hg at 2.17–2.50 Å
   O (0.275, 0.037, 0.626): 1 P at 1.54 Å, 2 Hg at 2.16–2.69 Å

# Crystal structures of Hg3S2Br2 (±5 kJ/mol)

a) C2/m, 190.1 Å³ per formula unit, energy above the lowest 0.4 kJ/mol; a = 17.948 Å, b = 9.173 Å, c = 10.265 Å, β = 115.8 °
   Hg: 2 S at 2.39–2.41 Å, 3 to 4 Br at 2.84–3.44 Å
   S: 3 Hg at 2.39–2.41 Å
   Br: 3 to 8 Hg at 2.84–3.44 Å

b) C2/m, 188.4 Å³ per formula unit, energy above the lowest 0.0 kJ/mol; a = 17.068 Å, b = 9.311 Å, c = 9.483 Å, β = 90.4 °
   Hg: 2 S at 2.40–2.43 Å, 3 to 4 Br at 2.81–3.38 Å
   S: 3 Hg at 2.40–2.43 Å
   Br: 3 to 7 Hg at 2.81–3.38 Å